## Relaxed crystal structure (calculated, machine-learned potential, ±0.7 kcal/mol per atom)

Rb2KLaCl6
Space group Fm-3m (No. 225), 40 atoms in the conventional cell
Cell: a = 11.313 Å
K ×4; neighbours 6 Cl at 2.91 Å
Rb ×8; neighbours 12 Cl at 4.00 Å
La ×4; neighbours 6 Cl at 2.75 Å
Cl ×24; neighbours 1 La at 2.75 Å, 1 K at 2.91 Å, 4 Rb at 4.00 Å
Volume 361.9 Å³ per formula unit, formation energy -551 kcal/mol
Same arrangement of atoms: Sr2NiIrO6, Cs2ScAuCl6, Ca2ZnWO6, Cs2TlYBr6